# Lowest-energy products of mixtures of solids, 0 K (calculated, from a machine-learned potential)

LiF + SrF2: no products of lower energy found

PBr5 + 2 FeBr2 → 2 FeBr3 + PBr3
Formation energies (kcal/mol): PBr5 -45.7; FeBr2 -55.9; FeBr3 -60.5; PBr3 -37.8.
ΔE = 2×(-60.5) + 1×(-37.8) − 1×(-45.7) − 2×(-55.9) ≈ -1 ± 2 kcal/mol

* * *

Pm2O3 + Pt: no products of lower energy found
CaI2 + PmI3: no products of lower energy found
21 PdTe + 14 Ga -> 12 PdGa + Ga2Te3 + 9 PdTe2   -14.11 ± 1.5 eV
TbN + BN: no products of lower energy found
NaI + BI3: no products of lower energy found
Yb2O3 + CO2: no products of lower energy found
US3 + CdS: no products of lower energy found
2 Yb2Se3 + 3 Er -> Yb + 3 YbErSe2   -6.67 ± 0.5 eV
2 ZrI4 + Pb -> PbI2 + 2 ZrI3   -0.25 ± 0.2 eV
10 In2S3 + 15 Ru -> 4 RuIn3 + 8 InS + 11 RuS2   -0.74 ± 1.4 eV

* * *

PrBr3 + Pb: no products of lower energy found

PdSe2 + MgSe: no products of lower energy found

* * *

BF3 + 3 EuF2 -> B + 3 EuF3   −0.42 ± 0.3 eV
UTe3 + HgTe: no products of lower energy found
ThCl4 + Mo: no products of lower energy found

* * *

3 Ce2O3 + 5 As2O3 -> 4 As + 6 CeAsO4
Formation energies (kJ/mol): Ce2O3 -1810.0; As2O3 -665.4; As 0.0; CeAsO4 -1573.7.
ΔE = 4×(0.0) + 6×(-1573.7) − 3×(-1810.0) − 5×(-665.4) ≈ -685 ± 80 kJ/mol

CuCl2 + HfCl4: no products of lower energy found

AlBr3 + ScBr3: no products of lower energy found

* * *

IrS2 + 2 Pt ⟶ Ir + 2 PtS   -6 ± 4 kcal/mol
Pr2Se3 + HfSe2: no products of lower energy found
3 Np2O5 + 2 In ⟶ In2O3 + 6 NpO2   -189 ± 10 kcal/mol